# Relaxed crystal structures (calculated, from a machine-learned potential, ±0.07 eV per atom)

KNa2CuO2
Space group I4mm (No. 107), 12 atoms in the conventional cell
Cell: a = 4.307 Å, c = 10.847 Å
K ×2 at 0.5000 0.5000 0.0729; neighbours 5 O at 2.80–3.20 Å
Na ×4 at 0.0000 0.5000 0.2715; neighbours 4 O at 2.25–2.46 Å
Cu ×2 at 0.5000 0.5000 0.4959; neighbours 2 O at 1.79 Å
O ×2 at 0.0000 0.0000 0.1622; neighbours 1 Cu at 1.80 Å, 4 Na at 2.46 Å, 4 K at 3.20 Å
O ×2 at 0.5000 0.5000 0.3308; neighbours 1 Cu at 1.79 Å, 4 Na at 2.25 Å, 1 K at 2.80 Å
Volume 100.6 Å³ per formula unit, formation energy -7.85 eV per formula unit

YTh
Space group P-6m2 (No. 187), 2 atoms in the conventional cell
Cell: a = 3.570 Å, c = 5.864 Å
Y ×1 at 0.3333 0.6667 0.0000; neighbours 6 Y at 3.57 Å, 6 Th at 3.58 Å
Th ×1 at 0.6667 0.3333 0.5000; neighbours 6 Th at 3.57 Å, 6 Y at 3.58 Å
Volume 64.7 Å³ per formula unit, formation energy 0.06 eV per formula unit

# Relaxed crystal structure (±3 kJ/mol per atom)

CsCuSm2Se4
Space group Cmcm (No. 63), 32 atoms in the conventional cell
Cell: a = 4.194 Å, b = 14.599 Å, c = 14.468 Å
Cs ×4 at 0.0000 0.1077 0.2500; neighbours 9 Se at 3.42–4.60 Å
Sm ×8 at 0.5000 0.1338 0.5614; neighbours 6 Se at 2.85–3.00 Å
Cu ×4 at 0.5000 0.3342 0.2500; neighbours 4 Se at 2.46 Å
Se ×4 at 0.5000 0.0773 0.7500; neighbours 2 Cu at 2.46 Å, 2 Sm at 2.85 Å, 3 Cs at 3.42–4.60 Å
Se ×8 at 0.0000 0.2596 0.6084; neighbours 1 Cu at 2.46 Å, 3 Sm at 2.87–2.91 Å, 2 Cs at 3.51 Å
Se ×4 at 0.5000 0.5000 0.0000; neighbours 4 Sm at 3.00 Å, 2 Cs at 3.94 Å
Volume 221.4 Å³ per formula unit, formation energy -1360 kJ/mol